Crystal structures (calculated, ±0.07 eV/atom)

PaV
Space group Cmmm (No. 65), 4 atoms in the conventional cell
Cell: a = 3.272 Å, b = 5.175 Å, c = 4.526 Å
Pa ×2 at 0.0000 0.0000 0.0000; neighbours 8 V at 2.79–3.44 Å, 8 Pa at 3.06–4.53 Å
V ×2 at 0.0000 0.5000 0.5000; neighbours 8 Pa at 2.79–3.44 Å, 6 V at 3.06–3.27 Å
Volume 38.3 Å³ per formula unit, formation energy 0.232 eV/atom

K2RuH2O5
Space group P2_12_12_1 (No. 19), 40 atoms in the conventional cell
Cell: a = 6.678 Å, b = 7.928 Å, c = 10.430 Å
K ×4 at 0.3689 0.3944 0.5420; neighbours 9 O at 2.64–3.47 Å
K ×4 at 0.9625 0.7593 0.6911; neighbours 8 O at 2.63–3.14 Å
H ×4 at 0.3581 0.0724 0.4035; neighbours 1 O at 0.98 Å
H ×4 at 0.1493 0.2779 0.2913; neighbours 1 O at 0.97 Å
Ru ×4 at 0.9085 0.5637 0.3817; neighbours 5 O at 1.74–2.04 Å
O ×4 at 0.2972 0.9253 0.1280; neighbours 1 Ru at 1.76 Å, 4 K at 2.63–3.04 Å
O ×4 at 0.4814 0.0395 0.4474; neighbours 1 H at 0.98 Å, 1 Ru at 2.02 Å, 4 K at 2.64–3.14 Å
O ×4 at 0.6492 0.9878 0.6763; neighbours 1 Ru at 1.77 Å, 3 K at 2.77–3.03 Å
O ×4 at 0.6348 0.2366 0.9459; neighbours 1 Ru at 1.74 Å, 3 K at 2.64–3.05 Å
O ×4 at 0.3282 0.8431 0.7930; neighbours 1 H at 0.97 Å, 1 Ru at 2.04 Å, 3 K at 2.69–3.47 Å
Volume 138.0 Å³ per formula unit, formation energy -1.327 eV/atom

ScPtP
Space group Pnma (No. 62), 12 atoms in the conventional cell
Cell: a = 6.601 Å, b = 3.806 Å, c = 7.395 Å
Sc ×4 at 0.0322 0.7500 0.3187; neighbours 5 P at 2.66–2.80 Å, 6 Pt at 2.91–3.07 Å, 6 Sc at 3.32–3.81 Å
P ×4 at 0.2573 0.2500 0.1259; neighbours 4 Pt at 2.39–2.75 Å, 5 Sc at 2.66–2.80 Å
Pt ×4 at 0.3467 0.2500 0.4398; neighbours 4 P at 2.39–2.75 Å, 6 Sc at 2.91–3.07 Å, 2 Pt at 2.92 Å
Volume 46.4 Å³ per formula unit, formation energy -1.286 eV/atom

FeRhP
Space group P-62m (No. 189), 9 atoms in the conventional cell
Cell: a = 6.070 Å, c = 3.557 Å
Fe ×3 at 0.3941 0.3941 0.0000; neighbours 5 P at 2.39–2.58 Å, 6 Rh at 2.72–2.76 Å, 4 Fe at 3.23 Å
P ×2 at 0.6667 0.3333 0.5000; neighbours 3 Rh at 2.25 Å, 6 Fe at 2.58 Å
P ×1 at 0.0000 0.0000 0.0000; neighbours 3 Fe at 2.39 Å, 6 Rh at 2.40 Å
Rh ×3 at 0.7337 0.7337 0.5000; neighbours 4 P at 2.25–2.40 Å, 6 Fe at 2.72–2.76 Å, 2 Rh at 2.80 Å
Volume 37.8 Å³ per formula unit, formation energy -0.485 eV/atom

Li2ZnGe
Space group P-3m1 (No. 164), 16 atoms in the conventional cell
Cell: a = 4.271 Å, c = 16.402 Å
Li ×2 at 0.3333 0.6667 0.2090; neighbours 4 Ge at 2.73–2.82 Å, 4 Li at 2.75–2.81 Å, 3 Zn at 2.82 Å
Li ×2 at 0.3333 0.6667 0.0414; neighbours 4 Ge at 2.73–2.82 Å, 4 Li at 2.75–2.82 Å, 3 Zn at 2.83 Å
Li ×2 at 0.6667 0.3333 0.4588; neighbours 4 Ge at 2.72–2.82 Å, 4 Li at 2.74–2.81 Å, 3 Zn at 2.82 Å
Li ×2 at 0.6667 0.3333 0.2916; neighbours 4 Ge at 2.73–2.82 Å, 4 Li at 2.74–2.81 Å, 3 Zn at 2.82 Å
Zn ×2 at 0.0000 0.0000 0.1255; neighbours 3 Ge at 2.47 Å, 6 Li at 2.82 Å
Zn ×2 at 0.0000 0.0000 0.6245; neighbours 3 Ge at 2.47 Å, 6 Li at 2.82 Å
Ge ×2 at 0.6667 0.3333 0.6248; neighbours 3 Zn at 2.47 Å, 8 Li at 2.72–2.82 Å
Ge ×2 at 0.6667 0.3333 0.1251; neighbours 3 Zn at 2.47 Å, 8 Li at 2.73–2.82 Å
Volume 64.8 Å³ per formula unit, formation energy -0.356 eV/atom

MgMo2W2Te4Se2S2
Space group R3m (No. 160), 39 atoms in the conventional cell
Cell: a = 3.351 Å, c = 88.464 Å
Mg ×3 at 0.3333 0.6667 0.1717; neighbours 2 Te at 3.09–3.13 Å, 6 Mg at 3.35 Å
Te ×3 at 0.3333 0.6667 0.1363; neighbours 3 W at 2.69 Å, 1 Mg at 3.13 Å
Te ×3 at 0.3333 0.6667 0.2066; neighbours 3 Mo at 2.68 Å, 1 Mg at 3.09 Å
Te ×3 at 0.6667 0.3333 0.9155; neighbours 3 Mo at 2.69 Å
Te ×3 at 0.3333 0.6667 0.0940; neighbours 3 W at 2.69 Å
Mo ×3 at 0.3333 0.6667 0.8943; neighbours 6 Te at 2.68 Å, 6 Mo at 3.35 Å
Mo ×3 at 0.3333 0.6667 0.0413; neighbours 6 S at 2.45 Å
W ×3 at 0.6667 0.3333 0.9713; neighbours 6 Se at 2.54 Å
W ×3 at 0.6667 0.3333 0.1152; neighbours 6 Te at 2.69 Å, 6 W at 3.35 Å
Se ×3 at 0.3333 0.6667 0.9899; neighbours 3 W at 2.54 Å
Se ×3 at 0.3333 0.6667 0.9527; neighbours 3 W at 2.54 Å
S ×3 at 0.6667 0.3333 0.0244; neighbours 3 Mo at 2.45 Å
S ×3 at 0.6667 0.3333 0.0583; neighbours 3 Mo at 2.45 Å
Volume 286.7 Å³ per formula unit, formation energy -0.401 eV/atom

Ca8Mn5Ti3O22
Space group P1 (No. 1), 38 atoms in the conventional cell
Cell: a = 7.546 Å, b = 7.565 Å, c = 7.714 Å, α = 91.38 °, β = 90.33 °, γ = 90.37 °
Ca ×1 at 0.7459 0.7244 0.7439; neighbours 8 O at 2.25–3.13 Å
Ca ×1 at 0.7544 0.7389 0.2895; neighbours 10 O at 2.25–3.08 Å
Ca ×1 at 0.2614 0.7649 0.7050; neighbours 8 O at 2.34–2.71 Å
Ca ×1 at 0.2863 0.7346 0.2462; neighbours 8 O at 2.40–2.92 Å
Ca ×1 at 0.7535 0.2347 0.7597; neighbours 8 O at 2.32–2.68 Å
Ca ×1 at 0.7191 0.2583 0.2561; neighbours 10 O at 2.38–3.00 Å
Ca ×1 at 0.2505 0.2522 0.7933; neighbours 8 O at 2.23–3.12 Å
Ca ×1 at 0.2356 0.2783 0.2596; neighbours 10 O at 2.29–3.13 Å
Ti ×1 at 0.9954 0.9942 0.0207; neighbours 5 O at 1.80–1.99 Å
Ti ×1 at 0.9978 0.0123 0.4818; neighbours 5 O at 1.81–1.95 Å
Ti ×1 at 0.9972 0.5063 0.0062; neighbours 6 O at 1.86–2.18 Å
Mn ×1 at 0.5036 0.9846 0.9756; neighbours 6 O at 1.93–2.25 Å
Mn ×1 at 0.4985 0.0063 0.4888; neighbours 6 O at 1.84–2.10 Å
Mn ×1 at 0.9975 0.4936 0.5220; neighbours 6 O at 1.89–2.21 Å
Mn ×1 at 0.5040 0.5000 0.0048; neighbours 5 O at 1.87–1.97 Å
Mn ×1 at 0.5014 0.4966 0.4943; neighbours 5 O at 1.90–1.94 Å
O ×1 at 0.9860 0.0718 0.2525; neighbours 2 Ti at 1.84–1.87 Å, 3 Ca at 2.44–3.08 Å
O ×1 at 0.4821 0.0487 0.7236; neighbours 2 Mn at 1.84–2.02 Å, 3 Ca at 2.39–2.71 Å
O ×1 at 0.5233 0.9504 0.2221; neighbours 2 Mn at 1.93–2.10 Å, 3 Ca at 2.42–2.76 Å
O ×1 at 0.0406 0.5471 0.7728; neighbours 1 Ti at 1.86 Å, 1 Mn at 1.99 Å, 3 Ca at 2.40–2.75 Å
O ×1 at 0.9634 0.4576 0.2812; neighbours 1 Mn at 1.89 Å, 1 Ti at 2.18 Å, 3 Ca at 2.38–2.66 Å
O ×1 at 0.5419 0.5308 0.2497; neighbours 2 Mn at 1.92–1.94 Å, 4 Ca at 2.25–2.99 Å
O ×1 at 0.9998 0.7516 0.0963; neighbours 2 Ti at 1.94–1.97 Å, 2 Ca at 2.39–2.45 Å
O ×1 at 0.9642 0.7781 0.5330; neighbours 1 Ti at 1.84 Å, 1 Mn at 2.17 Å, 3 Ca at 2.36–2.60 Å
O ×1 at 0.4830 0.7337 0.9210; neighbours 2 Mn at 1.90–1.94 Å, 3 Ca at 2.37–2.92 Å
O ×1 at 0.5283 0.7506 0.5293; neighbours 2 Mn at 1.94–1.98 Å, 4 Ca at 2.34–2.84 Å
O ×1 at 0.9963 0.2532 0.9798; neighbours 2 Ti at 1.92–1.99 Å, 4 Ca at 2.40–3.00 Å
O ×1 at 0.0286 0.2172 0.6038; neighbours 1 Ti at 1.81 Å, 1 Mn at 2.21 Å, 3 Ca at 2.23–3.13 Å
O ×1 at 0.5072 0.2400 0.0082; neighbours 2 Mn at 1.94–1.97 Å, 4 Ca at 2.49–2.84 Å
O ×1 at 0.4673 0.2491 0.4495; neighbours 2 Mn at 1.88–1.91 Å, 3 Ca at 2.29–3.12 Å
O ×1 at 0.7873 0.9729 0.9066; neighbours 1 Ti at 1.80 Å, 1 Mn at 2.21 Å, 2 Ca at 2.25–2.32 Å
O ×1 at 0.7426 0.0418 0.4912; neighbours 1 Mn at 1.86 Å, 1 Ti at 1.94 Å, 4 Ca at 2.48–3.13 Å
O ×1 at 0.2099 0.9798 0.9219; neighbours 1 Ti at 1.80 Å, 1 Mn at 2.25 Å, 2 Ca at 2.33 Å
O ×1 at 0.2511 0.9642 0.4625; neighbours 1 Mn at 1.90 Å, 1 Ti at 1.95 Å, 3 Ca at 2.40–2.88 Å
O ×1 at 0.7476 0.5033 0.9591; neighbours 1 Mn at 1.87 Å, 1 Ti at 1.92 Å, 4 Ca at 2.38–3.07 Å
O ×1 at 0.7410 0.4657 0.5619; neighbours 2 Mn at 1.90–1.97 Å, 4 Ca at 2.35–2.98 Å
O ×1 at 0.2557 0.4871 0.0414; neighbours 1 Mn at 1.90 Å, 1 Ti at 1.97 Å, 3 Ca at 2.34–2.58 Å
O ×1 at 0.2507 0.5251 0.4849; neighbours 2 Mn at 1.91–1.95 Å, 3 Ca at 2.46–2.52 Å
Volume 440.2 Å³ per formula unit, formation energy -2.881 eV/atom

K2LiNiF6
Space group I4/mmm (No. 139), 20 atoms in the conventional cell
Cell: a = 5.525 Å, c = 7.902 Å
K ×4 at 0.0000 0.5000 0.7500; neighbours 12 F at 2.76–2.78 Å
Li ×2 at 0.0000 0.0000 0.5000; neighbours 6 F at 1.96–2.10 Å
Ni ×2 at 0.5000 0.5000 0.5000; neighbours 6 F at 1.81–2.00 Å
F ×8 at 0.2313 0.7687 0.0000; neighbours 1 Ni at 1.81 Å, 1 Li at 2.10 Å, 4 K at 2.78 Å
F ×4 at 0.5000 0.5000 0.7525; neighbours 1 Li at 1.96 Å, 1 Ni at 2.00 Å, 4 K at 2.76 Å
Volume 120.6 Å³ per formula unit, formation energy -2.669 eV/atom

Crystal structures (±1.2 kcal/mol per atom)

P4N7
Space group C2/c (No. 15), 44 atoms in the conventional cell
Cell: a = 6.781 Å, b = 7.240 Å, c = 8.932 Å, β = 111.46 °
P ×8 at 0.7326 0.2436 0.2970; neighbours 4 N at 1.58–1.68 Å
P ×8 at 0.3352 0.9192 0.0239; neighbours 5 N at 1.61–1.82 Å
N ×8 at 0.2131 0.9371 0.5963; neighbours 2 P at 1.58–1.61 Å
N ×8 at 0.2906 0.7214 0.1309; neighbours 3 P at 1.68–1.81 Å
N ×4 at 0.5000 0.3205 0.2500; neighbours 2 P at 1.58 Å
N ×8 at 0.3983 0.9108 0.3980; neighbours 3 P at 1.67–1.82 Å
Volume 102.0 Å³ per formula unit, formation energy −21 kcal/mol

---

Ta6S
Space group P-1 (No. 2), 14 atoms in the conventional cell
Cell: a = 5.260 Å, b = 7.507 Å, c = 7.508 Å, α = 113.84 °, β = 98.05 °, γ = 109.26 °
Ta ×2 at 0.5583 0.7716 0.5897; neighbours 2 S at 2.54–3.20 Å, 3 Ta at 2.97–2.99 Å
Ta ×2 at 0.9997 0.3709 0.2939; neighbours 2 S at 2.45 Å, 3 Ta at 2.77–2.87 Å
Ta ×1 at 0.5000 0.0000 0.0000; neighbours 12 Ta at 2.63–3.00 Å
Ta ×2 at 0.1495 0.7218 0.1517; neighbours 1 S at 2.49 Å, 4 Ta at 2.86–3.01 Å
Ta ×2 at 0.2298 0.0632 0.6886; neighbours 2 S at 2.44–2.52 Å, 3 Ta at 2.85–2.93 Å
Ta ×2 at 0.5288 0.5759 0.8636; neighbours 1 S at 2.47 Å, 5 Ta at 2.72–2.99 Å
Ta ×1 at 0.0000 0.0000 0.0000; neighbours 12 Ta at 2.63–3.01 Å
S ×2 at 0.0793 0.3018 0.5852; neighbours 8 Ta at 2.44–3.20 Å
Volume 121.4 Å³ per formula unit, formation energy −56 kcal/mol

---

CrTa2NO5
Space group Pc (No. 7), 18 atoms in the conventional cell
Cell: a = 4.691 Å, b = 4.696 Å, c = 10.227 Å, β = 117.10 °
Ta ×2 at 0.3169 0.7514 0.3342; neighbours 1 N at 1.94 Å, 5 O at 1.94–2.09 Å
Ta ×2 at 0.6825 0.7649 0.6764; neighbours 1 N at 1.90 Å, 5 O at 1.95–2.14 Å
Cr ×2 at 0.9983 0.7497 0.9981; neighbours 1 N at 1.99 Å, 5 O at 2.00–2.03 Å
N ×2 at 0.0321 0.0518 0.3338; neighbours 2 Ta at 1.90–1.94 Å, 1 Cr at 1.99 Å
O ×2 at 0.3027 0.5493 0.4969; neighbours 2 Ta at 1.94–2.14 Å, 1 Cr at 2.01 Å
O ×2 at 0.6356 0.5557 0.8303; neighbours 2 Ta at 1.95–2.09 Å, 1 Cr at 2.00 Å
O ×2 at 0.9722 0.5497 0.1663; neighbours 2 Ta at 1.98–2.04 Å, 1 Cr at 2.01 Å
O ×2 at 0.6960 0.0596 0.9985; neighbours 2 Ta at 2.01 Å, 1 Cr at 2.03 Å
O ×2 at 0.3637 0.0592 0.6656; neighbours 1 Cr at 2.00 Å, 2 Ta at 2.00–2.04 Å
Volume 100.3 Å³ per formula unit, formation energy −518 kcal/mol